## Relaxed crystal structures (computed, machine-learned potential, ±4 kJ/mol per atom)

### KCrUO6
Space group P2_1/c (No. 14), 36 atoms in the conventional cell
Cell: a = 6.516 Å, b = 8.325 Å, c = 10.357 Å, β = 104.80 °
K ×4 at 0.9566 0.2651 0.1514; neighbours 11 O at 2.68–3.28 Å
U ×4 at 0.4827 0.9759 0.1780; neighbours 7 O at 1.81–2.35 Å
Cr ×4 at 0.6226 0.6436 0.0523; neighbours 5 O at 1.58–1.90 Å
O ×4 at 0.4436 0.5644 0.8952; neighbours 2 Cr at 1.86–1.90 Å, 1 U at 2.35 Å, 1 K at 2.90 Å
O ×4 at 0.5955 0.7077 0.2150; neighbours 1 Cr at 1.82 Å, 2 U at 2.34 Å, 1 K at 2.93 Å
O ×4 at 0.7632 0.0206 0.2401; neighbours 1 U at 1.81 Å, 2 K at 2.68–2.84 Å
O ×4 at 0.5326 0.8436 0.9919; neighbours 1 Cr at 1.82 Å, 2 U at 2.30–2.31 Å, 1 K at 3.28 Å
O ×4 at 0.2020 0.9299 0.1226; neighbours 1 U at 1.81 Å, 3 K at 3.11–3.27 Å
O ×4 at 0.8644 0.6330 0.0524; neighbours 1 Cr at 1.58 Å, 3 K at 2.79–3.24 Å
Volume 135.8 Å³ per formula unit, formation energy -2294 kJ/mol

### KCrV2O7
Space group P2/c (No. 13), 22 atoms in the conventional cell
Cell: a = 7.873 Å, b = 4.859 Å, c = 6.864 Å, β = 101.33 °
K ×2 at 0.5000 0.6018 0.7500; neighbours 12 O at 2.76–3.22 Å
V ×4 at 0.8248 0.9948 0.6186; neighbours 6 O at 1.61–2.39 Å
Cr ×2 at 0.0000 0.5000 0.0000; neighbours 6 O at 1.96–1.99 Å
O ×4 at 0.7789 0.6764 0.5157; neighbours 1 V at 1.71 Å, 1 Cr at 1.96 Å, 2 K at 2.90–2.99 Å
O ×4 at 0.3606 0.8673 0.3816; neighbours 1 V at 1.61 Å, 3 K at 2.76–3.01 Å
O ×4 at 0.1127 0.8398 0.6154; neighbours 3 V at 1.94–2.39 Å, 1 Cr at 1.97 Å, 1 K at 3.22 Å
O ×2 at 0.0000 0.7087 0.2500; neighbours 2 Cr at 1.99 Å, 2 V at 2.07 Å
Volume 128.7 Å³ per formula unit, formation energy -2577 kJ/mol

### KCr3S5
Space group C2/m (No. 12), 36 atoms in the conventional cell
Cell: a = 19.086 Å, b = 3.486 Å, c = 12.089 Å, β = 123.21 °
K ×4 at 0.2469 0.5000 0.8298; neighbours 8 S at 3.15–3.61 Å
Cr ×2 at 0.0000 0.5000 0.0000; neighbours 6 S at 2.36–2.48 Å
Cr ×2 at 0.0000 0.5000 0.5000; neighbours 6 S at 2.40 Å
Cr ×4 at 0.8355 0.0000 0.6111; neighbours 6 S at 2.34–2.47 Å
Cr ×4 at 0.0196 0.0000 0.7739; neighbours 6 S at 2.36–2.50 Å
S ×4 at 0.9251 0.0000 0.8479; neighbours 4 Cr at 2.36–2.41 Å, 1 K at 3.29 Å
S ×4 at 0.0983 0.5000 0.9264; neighbours 3 Cr at 2.38–2.48 Å, 3 K at 3.30–3.61 Å
S ×4 at 0.9267 0.5000 0.6103; neighbours 5 Cr at 2.40–2.50 Å
S ×4 at 0.2551 0.0000 0.6189; neighbours 3 Cr at 2.34–2.36 Å, 2 K at 3.16 Å
S ×4 at 0.0844 0.0000 0.6542; neighbours 3 Cr at 2.36–2.41 Å, 2 K at 3.15 Å
Volume 168.2 Å³ per formula unit, formation energy -931 kJ/mol